Relaxed crystal structures (calculated, ±1.2 kcal/mol per atom)

ScMnRh2
Space group Fm-3m (No. 225), 16 atoms in the conventional cell
Cell: a = 6.236 Å
Sc ×4 at 0.0000 0.5000 0.5000
Mn ×4 at 0.5000 0.5000 0.5000
Rh ×8 at 0.2500 0.2500 0.2500
Volume 60.6 Å³ per formula unit, formation energy -67 kcal/mol

---

Y2Hf2SiS5O24
Space group P1 (No. 1), 102 atoms in the conventional cell
Cell: a = 8.978 Å, b = 8.985 Å, c = 23.020 Å, α = 90.35 °, β = 90.02 °, γ = 119.90 °
Y: neighbours 6 O at 2.04–2.33 Å
Hf: neighbours 6 O at 1.88–2.25 Å
Si: neighbours 4 O at 1.58–1.65 Å
S: neighbours 4 O at 1.44–1.49 Å
O: neighbours 0 to 1 S at 1.44–1.49 Å, 0 to 1 Y at 2.04–2.33 Å, 0 to 1 Hf at 1.88–2.25 Å, 0 to 1 Si at 1.58–1.65 Å
Volume 536.5 Å³ per formula unit, formation energy -1966 kcal/mol

---

Ce4Si2S3O7
Space group I4_1/amd (No. 141), 128 atoms in the conventional cell, origin choice 2
Cell: a = 11.979 Å, c = 14.192 Å
Ce ×16 at 0.6712 0.4212 0.6250
Ce ×16 at 0.5000 0.9867 0.8426
Si ×16 at 0.5000 0.8737 0.5976
S ×16 at 0.1493 0.5000 0.5000
S ×4 at 0.5000 0.2500 0.6250
S ×4 at 0.5000 0.7500 0.8750
O ×8 at 0.5000 0.7500 0.1042
O ×16 at 0.0000 0.9759 0.8256
O ×32 at 0.8599 0.3680 0.7067
Volume 254.6 Å³ per formula unit, formation energy -1209 kcal/mol

---

I2O3F6
Space group P2_1/c (No. 14), 44 atoms in the conventional cell
Cell: a = 9.806 Å, b = 8.063 Å, c = 9.092 Å, β = 114.46 °
I ×4 at 0.0661 0.7175 0.4071
I ×4 at 0.6764 0.6030 0.3259
O ×4 at 0.2342 0.5046 0.4864
O ×4 at 0.8310 0.6268 0.2710
O ×4 at 0.9555 0.3003 0.4135
F ×4 at 0.6133 0.4145 0.2052
F ×4 at 0.4998 0.4079 0.6508
F ×4 at 0.5582 0.7874 0.6407
F ×4 at 0.7026 0.6940 0.9228
F ×4 at 0.2396 0.6566 0.9940
F ×4 at 0.9713 0.5773 0.8473
Volume 163.6 Å³ per formula unit, formation energy -257 kcal/mol